# Relaxed crystal structures (calculated, ±0.05 eV per atom)

PrYCo6Ni4
Space group Pmmm (No. 47), 12 atoms in the conventional cell
Cell: a = 3.928 Å, b = 5.002 Å, c = 8.508 Å
Pr ×1 at 0.5000 0.5000 0.5000; neighbours 10 Co at 2.85–3.18 Å, 8 Ni at 3.18 Å, 4 Pr at 3.93–5.00 Å
Y ×1 at 0.5000 0.0000 0.0000; neighbours 10 Co at 2.83–3.18 Å, 8 Ni at 3.12 Å, 2 Y at 3.93 Å
Co ×2 at 0.5000 0.5000 0.8435; neighbours 5 Co at 2.37–2.95 Å, 4 Ni at 2.46 Å, 2 Y at 2.83 Å, 1 Pr at 2.92 Å
Co ×2 at 0.5000 0.0000 0.3400; neighbours 5 Co at 2.39–2.95 Å, 4 Ni at 2.45 Å, 2 Pr at 2.85 Å, 1 Y at 2.89 Å
Co ×1 at 0.0000 0.5000 0.0000; neighbours 4 Co at 2.37 Å, 4 Ni at 2.45 Å, 4 Y at 3.18 Å
Co ×1 at 0.0000 0.0000 0.5000; neighbours 4 Co at 2.39 Å, 4 Ni at 2.49 Å, 4 Pr at 3.18 Å
Ni ×4 at 0.0000 0.7532 0.7542; neighbours 6 Co at 2.45–2.49 Å, 2 Ni at 2.47–2.53 Å, 2 Y at 3.12 Å, 2 Pr at 3.18 Å
Volume 167.2 Å³ per formula unit, formation energy -1.71 eV per formula unit

CoNiPt2
Space group P4/mmm (No. 123), 4 atoms in the conventional cell
Cell: a = 2.679 Å, c = 7.258 Å
Co ×1 at 0.0000 0.0000 0.0000; neighbours 8 Pt at 2.62 Å, 4 Co at 2.68 Å
Ni ×1 at 0.0000 0.0000 0.5000; neighbours 8 Pt at 2.62 Å, 4 Ni at 2.68 Å
Pt ×2 at 0.5000 0.5000 0.7500; neighbours 4 Ni at 2.62 Å, 4 Co at 2.62 Å, 4 Pt at 2.68 Å
Volume 52.1 Å³ per formula unit, formation energy -0.64 eV per formula unit

Co3Ni3S8
Space group R-3m (No. 166), 42 atoms in the conventional cell
Cell: a = 6.632 Å, c = 16.176 Å
Co ×6 at 0.6667 0.3333 0.7087; neighbours 4 S at 2.13–2.15 Å
Co ×3 at 0.3333 0.6667 0.6667; neighbours 6 S at 2.25 Å
Ni ×9 at 0.6667 0.8333 0.8333; neighbours 6 S at 2.28 Å
S ×6 at 0.6667 0.3333 0.0896; neighbours 1 Co at 2.13 Å, 3 Ni at 2.28 Å
S ×18 at 0.3119 0.1559 0.9156; neighbours 2 Co at 2.15–2.25 Å, 2 Ni at 2.28 Å
Volume 205.4 Å³ per formula unit, formation energy -6.80 eV per formula unit
Same arrangement of atoms: Fe3Rh3S8, Mg3Fe3O8, Li3Fe3O8

Co2NiS4
Space group Fd-3m (No. 227), 56 atoms in the conventional cell, origin choice 2
Cell: a = 9.331 Å
Co ×16 at 0.2500 0.0000 0.2500; neighbours 6 S at 2.25 Å
Ni ×8 at 0.1250 0.6250 0.1250; neighbours 4 S at 2.17 Å
S ×32 at 0.9907 0.7593 0.9907; neighbours 1 Ni at 2.17 Å, 3 Co at 2.25 Å
Volume 101.5 Å³ per formula unit, formation energy -3.80 eV per formula unit
Same arrangement of atoms: ZnTi2O4, Cr2AgTe4, AlV2O4, Ag2MgO4

CoNi5S8
Space group F-43m (No. 216), 56 atoms in the conventional cell
Cell: a = 9.411 Å
Co ×4 at 0.0000 0.0000 0.0000; neighbours 4 S at 2.16 Å
Ni ×16 at 0.6250 0.1250 0.1250; neighbours 6 S at 2.28 Å
Ni ×4 at 0.2500 0.2500 0.2500; neighbours 4 S at 2.18 Å
S ×16 at 0.3835 0.3835 0.3835; neighbours 4 Ni at 2.18–2.28 Å
S ×16 at 0.8677 0.3677 0.3677; neighbours 1 Co at 2.16 Å, 3 Ni at 2.29 Å
Volume 208.4 Å³ per formula unit, formation energy -6.61 eV per formula unit

CoNiSb2S2
Space group P2_1 (No. 4), 12 atoms in the conventional cell
Cell: a = 5.856 Å, b = 5.865 Å, c = 5.861 Å, β = 90.28 °
Co ×2 at 0.9844 0.5173 0.7321; neighbours 3 S at 2.32 Å, 3 Sb at 2.50–2.51 Å
Ni ×2 at 0.5195 0.4818 0.2320; neighbours 3 S at 2.36 Å, 3 Sb at 2.54–2.55 Å
Sb ×2 at 0.6290 0.8751 0.3753; neighbours 1 Co at 2.50 Å, 1 S at 2.51 Å, 2 Ni at 2.54 Å
Sb ×2 at 0.8766 0.1287 0.8777; neighbours 2 Co at 2.51 Å, 1 S at 2.51 Å, 1 Ni at 2.55 Å
S ×2 at 0.3735 0.1193 0.1320; neighbours 1 Co at 2.32 Å, 2 Ni at 2.36 Å, 1 Sb at 2.51 Å
S ×2 at 0.1157 0.8777 0.6264; neighbours 2 Co at 2.33 Å, 1 Ni at 2.37 Å, 1 Sb at 2.51 Å
Volume 100.7 Å³ per formula unit, formation energy -2.64 eV per formula unit

TlCoNiS2
Space group I-4m2 (No. 119), 10 atoms in the conventional cell
Cell: a = 3.722 Å, c = 13.030 Å
Tl ×2 at 0.0000 0.0000 0.5000; neighbours 8 S at 3.28 Å
Co ×2 at 0.5000 0.0000 0.7500; neighbours 4 S at 2.27 Å
Ni ×2 at 0.0000 0.5000 0.7500; neighbours 4 S at 2.27 Å
S ×4 at 0.5000 0.5000 0.6508; neighbours 2 Ni at 2.27 Å, 2 Co at 2.27 Å, 4 Tl at 3.28 Å
Volume 90.2 Å³ per formula unit, formation energy -1.89 eV per formula unit
Same arrangement of atoms: CsLiZnS2, TlCuFeSe2

CoNiSb
Space group P6_3/mmc (No. 194), 6 atoms in the conventional cell
Cell: a = 4.225 Å, c = 5.327 Å
Co ×2 at 0.0000 0.0000 0.5000; neighbours 2 Co at 2.66 Å, 6 Sb at 2.78 Å, 6 Ni at 2.78 Å
Ni ×2 at 0.6667 0.3333 0.2500; neighbours 5 Sb at 2.44–2.66 Å, 6 Co at 2.78 Å
Sb ×2 at 0.6667 0.3333 0.7500; neighbours 5 Ni at 2.44–2.66 Å, 6 Co at 2.78 Å
Volume 41.2 Å³ per formula unit, formation energy -0.17 eV per formula unit
Same arrangement of atoms: MnFeIn, LiPtAl, MnPtGa

---

# Co3NiO8 polymorphs (±7 meV/atom)

a) R-3m, 121.5 Å³ per formula unit, energy above the lowest 37 meV/atom; a = 5.552 Å, c = 13.651 Å
   Co (0.833, 0.667, 0.667): 6 O at 1.86 Å
   Ni (0.667, 0.333, 0.833): 6 O at 1.87 Å
   O (0.333, 0.667, 0.930): 3 Co at 1.86 Å
   O (0.368, 0.184, 0.921): 2 Co at 1.87 Å, 1 Ni at 1.87 Å

b) P6_3mc, 111.9 Å³ per formula unit, energy above the lowest 0 meV/atom; a = 5.544 Å, c = 8.404 Å
   Co (0.168, 0.832, 0.208): 6 O at 1.83–1.88 Å
   Ni (0.333, 0.667, 0.484): 6 O at 1.86–1.90 Å
   O (0.165, 0.835, 0.603): 2 Co at 1.83 Å, 1 Ni at 1.90 Å
   O (0.039, 0.520, 0.341): 1 Ni at 1.86 Å, 2 Co at 1.88 Å
   O (0.333, 0.667, 0.095): 3 Co at 1.85 Å
   O (0.000, 0.000, 0.323): 3 Co at 1.87 Å

c) R-3m, 117.9 Å³ per formula unit, energy above the lowest 8 meV/atom; a = 5.597 Å, c = 13.033 Å
   Co (0.500, 0.000, 0.000): 6 O at 1.86 Å
   Ni (0.333, 0.667, 0.667): 6 O at 1.87 Å
   O (0.333, 0.667, 0.929): 3 Co at 1.86 Å
   O (1.000, 0.500, 0.261): 1 Ni at 1.87 Å, 2 Co at 1.87 Å

---

# MgCo5NiO12 polymorphs

A) Cm, 184.9 Å³ per formula unit, relative energy 2 meV/atom
   Mg: 6 O at 2.10 Å
   Co: 6 O at 1.84–1.94 Å
   Ni: 6 O at 1.86–1.92 Å
   O: 2 to 3 Co at 1.84–1.94 Å, 0 to 1 Ni at 1.86–1.92 Å, 0 to 1 Mg at 2.10 Å

B) Cm, 185.1 Å³ per formula unit, relative energy 0 meV/atom
   Mg: 6 O at 2.09–2.13 Å
   Co: 6 O at 1.84–1.94 Å
   Ni: 6 O at 1.86–1.88 Å
   O: 0 to 1 Ni at 1.86–1.88 Å, 2 to 3 Co at 1.84–1.94 Å, 0 to 1 Mg at 2.09–2.13 Å

C) P1, 184.9 Å³ per formula unit, relative energy 2 meV/atom
   Mg: 6 O at 2.10–2.12 Å
   Co: 6 O at 1.84–1.94 Å
   Ni: 6 O at 1.86–1.92 Å
   O: 2 to 3 Co at 1.84–1.94 Å, 0 to 1 Ni at 1.86–1.92 Å, 0 to 1 Mg at 2.10–2.12 Å

---

# Mg14CoNi polymorphs (±2 kcal/mol)

1) Amm2, 327.3 Å³ per formula unit, energy above the lowest 0.0 kcal/mol; a = 9.749 Å, b = 6.330 Å, c = 10.606 Å
   Mg: 8 to 12 Mg at 2.93–3.41 Å, 0 to 1 Ni at 2.69–2.93 Å, 0 to 2 Co at 2.70–3.47 Å
   Co: 10 Mg at 2.70–3.47 Å, 2 Ni at 3.17 Å
   Ni: 8 Mg at 2.69–2.93 Å, 2 Co at 3.17 Å
2) P-6m2, 322.1 Å³ per formula unit, energy above the lowest 6.0 kcal/mol; a = 6.172 Å, c = 9.763 Å
   Mg: 10 to 12 Mg at 2.93–3.25 Å, 0 to 2 Co at 2.98–3.09 Å, 0 to 2 Ni at 2.96–3.09 Å
   Co: 12 Mg at 2.98–3.09 Å
   Ni: 12 Mg at 2.96–3.09 Å